## Crystal structures of CoNi3 (computed, ±7 meV/atom)

A) Pm-3m, 42.8 Å³ per formula unit, relative energy 0 meV/atom
   Co: 12 Ni at 2.47 Å
   Ni: 4 Co at 2.47 Å, 8 Ni at 2.47 Å

B) P6_3/mmc, 42.9 Å³ per formula unit, relative energy 2 meV/atom
   Co: 12 Ni at 2.47 Å
   Ni: 4 Co at 2.47 Å, 8 Ni at 2.47 Å